## Crystal structures (calculated, from a machine-learned potential, ±0.03 eV/atom)

### Mg30SnNbO32
Space group P4/mmm (No. 123), 64 atoms in the conventional cell
Cell: a = 8.482 Å, c = 8.535 Å
Mg ×2 at 0.5000 0.0000 0.0000; neighbours 6 O at 1.94–2.16 Å
Mg ×2 at 0.5000 0.0000 0.5000; neighbours 6 O at 2.01–2.14 Å
Mg ×1 at 0.0000 0.0000 0.0000; neighbours 6 O at 2.09–2.14 Å
Mg ×1 at 0.0000 0.0000 0.5000; neighbours 6 O at 2.10–2.13 Å
Mg ×8 at 0.5000 0.7568 0.2517; neighbours 6 O at 2.06–2.18 Å
Mg ×8 at 0.0000 0.7508 0.2502; neighbours 6 O at 2.11–2.14 Å
Mg ×4 at 0.7545 0.7545 0.0000; neighbours 6 O at 2.08–2.16 Å
Mg ×4 at 0.7525 0.7525 0.5000; neighbours 6 O at 2.10–2.14 Å
Nb ×1 at 0.5000 0.5000 0.5000; neighbours 6 O at 2.09–2.23 Å
Sn ×1 at 0.5000 0.5000 0.0000; neighbours 6 O at 2.17–2.31 Å
O ×4 at 0.7718 0.5000 0.0000; neighbours 5 Mg at 1.94–2.16 Å, 1 Sn at 2.31 Å
O ×4 at 0.7626 0.5000 0.5000; neighbours 5 Mg at 2.01–2.14 Å, 1 Nb at 2.23 Å
O ×4 at 0.7539 0.0000 0.0000; neighbours 6 Mg at 2.08–2.15 Å
O ×4 at 0.7522 0.0000 0.5000; neighbours 6 Mg at 2.10–2.14 Å
O ×8 at 0.7496 0.7496 0.2501; neighbours 6 Mg at 2.12–2.14 Å
O ×2 at 0.5000 0.5000 0.2546; neighbours 1 Nb at 2.09 Å, 1 Sn at 2.17 Å, 4 Mg at 2.18 Å
O ×4 at 0.5000 0.0000 0.2525; neighbours 6 Mg at 2.06–2.16 Å
O ×2 at 0.0000 0.0000 0.2507; neighbours 6 Mg at 2.11–2.14 Å
Volume 614.0 Å³ per formula unit, formation energy -2.926 eV/atom

---

### Mg2SnNb2O8
Space group P-1 (No. 2), 26 atoms in the conventional cell
Cell: a = 5.138 Å, b = 5.986 Å, c = 11.322 Å, α = 80.00 °, β = 88.38 °, γ = 89.75 °
Mg ×2 at 0.2541 0.4010 0.4642; neighbours 6 O at 1.99–2.37 Å
Mg ×2 at 0.2458 0.8815 0.5379; neighbours 6 O at 1.98–2.47 Å
Nb ×2 at 0.2385 0.3503 0.7286; neighbours 6 O at 1.81–2.40 Å
Nb ×2 at 0.2693 0.9810 0.2758; neighbours 6 O at 1.81–2.30 Å
Sn ×2 at 0.2265 0.7696 0.9325; neighbours 3 O at 2.10–2.17 Å
O ×2 at 0.5512 0.2530 0.8027; neighbours 2 Nb at 1.88–1.99 Å
O ×2 at 0.9358 0.9567 0.1954; neighbours 2 Nb at 1.98–2.08 Å, 1 Sn at 2.17 Å
O ×2 at 0.1069 0.5309 0.8288; neighbours 1 Nb at 1.81 Å, 1 Sn at 2.10 Å
O ×2 at 0.4209 0.2103 0.1709; neighbours 1 Nb at 1.81 Å, 1 Sn at 2.12 Å
O ×2 at 0.9478 0.3214 0.6104; neighbours 3 Mg at 2.02–2.47 Å, 2 Nb at 2.06–2.30 Å
O ×2 at 0.5497 0.8856 0.3961; neighbours 3 Mg at 2.01–2.37 Å, 2 Nb at 2.02–2.40 Å
O ×2 at 0.8779 0.8643 0.5999; neighbours 1 Nb at 1.95 Å, 3 Mg at 1.99–2.09 Å
O ×2 at 0.6222 0.4263 0.4008; neighbours 1 Nb at 1.93 Å, 3 Mg at 1.98–2.10 Å
Volume 171.4 Å³ per formula unit, formation energy -2.703 eV/atom